# Crystal structures (computed, machine-learned potential, ±1.2 kcal/mol per atom)

### CsLiB6O10
Space group I-42d (No. 122), 72 atoms in the conventional cell
Cell: a = 10.393 Å, c = 8.936 Å
Cs ×4 at 0.0000 0.0000 0.5000; neighbours 8 O at 3.12–3.49 Å
Li ×4 at 0.5000 0.5000 0.5000; neighbours 4 O at 1.95 Å
B ×8 at 0.5256 0.2500 0.6250; neighbours 4 O at 1.46 Å
B ×16 at 0.7355 0.3509 0.5592; neighbours 3 O at 1.35–1.39 Å
O ×8 at 0.8029 0.2500 0.6250; neighbours 2 B at 1.39 Å, 2 Cs at 3.49 Å
O ×16 at 0.8054 0.4443 0.4927; neighbours 2 B at 1.35–1.47 Å, 1 Cs at 3.12 Å
O ×16 at 0.6050 0.3550 0.5667; neighbours 2 B at 1.36–1.46 Å, 1 Li at 1.95 Å
Volume 241.3 Å³ per formula unit, formation energy -1132 kcal/mol

### Mg41Nd5
Space group I4/m (No. 87), 92 atoms in the conventional cell
Cell: a = 14.647 Å, c = 10.311 Å
Nd ×2 at 0.5000 0.5000 0.5000; neighbours 20 Mg at 3.70–3.95 Å
Nd ×8 at 0.5711 0.7644 0.0000; neighbours 18 Mg at 3.40–4.13 Å
Mg ×2 at 0.5000 0.5000 0.0000; neighbours 8 Mg at 3.00 Å, 4 Nd at 4.01 Å
Mg ×8 at 0.7500 0.7500 0.2500; neighbours 10 Mg at 2.94–3.21 Å, 2 Nd at 3.68 Å
Mg ×8 at 0.5976 0.0093 0.0000; neighbours 9 Mg at 2.87–3.28 Å, 2 Nd at 3.61–4.13 Å
Mg ×8 at 0.7786 0.8780 0.0000; neighbours 12 Mg at 3.08–3.51 Å, 2 Nd at 3.47–3.70 Å
Mg ×8 at 0.2835 0.1600 0.5000; neighbours 10 Mg at 2.94–3.20 Å, 2 Nd at 3.40–3.47 Å
Mg ×16 at 0.4393 0.2733 0.6476; neighbours 10 Mg at 2.95–3.22 Å, 2 Nd at 3.68–3.76 Å
Mg ×16 at 0.1363 0.0770 0.6879; neighbours 9 Mg at 2.95–3.51 Å, 3 Nd at 3.46–3.95 Å
Mg ×16 at 0.6326 0.9238 0.2585; neighbours 10 Mg at 2.99–3.48 Å, 2 Nd at 3.62–3.66 Å
Volume 1106.0 Å³ per formula unit, formation energy -62 kcal/mol
Same arrangement of atoms: Mg41La5, Mg41Ce5, Mg41Pr5

### Na2HfZrSiP2O12
Space group P1 (No. 1), 114 atoms in the conventional cell
Cell: a = 8.911 Å, b = 8.911 Å, c = 22.375 Å, α = 89.80 °, β = 89.78 °, γ = 60.29 °
Na: neighbours 6 to 8 O at 2.33–3.02 Å
Hf: neighbours 6 O at 1.95–2.17 Å
Zr: neighbours 6 O at 1.95–2.18 Å
Si: neighbours 4 O at 1.61–1.64 Å
P: neighbours 4 O at 1.51–1.54 Å
O: neighbours 0 to 1 P at 1.51–1.54 Å, 0 to 1 Zr at 1.95–2.18 Å, 0 to 2 Na at 2.33–3.02 Å, 0 to 1 Si at 1.61–1.64 Å, 0 to 1 Hf at 1.95–2.17 Å
Volume 257.2 Å³ per formula unit, formation energy -1348 kcal/mol

### C3H9Br3P2
Space group P2_1/c (No. 14), 68 atoms in the conventional cell
Cell: a = 7.102 Å, b = 16.697 Å, c = 9.129 Å, β = 121.94 °
P ×4 at 0.1685 0.9151 0.7100; neighbours 3 Br at 2.25–2.66 Å, 1 P at 2.26 Å
P ×4 at 0.1592 0.3729 0.8325; neighbours 3 C at 1.79 Å, 1 P at 2.26 Å
H ×4 at 0.9114 0.6085 0.4528; neighbours 1 C at 1.09 Å
H ×4 at 0.6640 0.7455 0.1689; neighbours 1 C at 1.09 Å
H ×4 at 0.7884 0.5221 0.3226; neighbours 1 C at 1.09 Å
H ×4 at 0.5361 0.3835 0.0617; neighbours 1 C at 1.09 Å
H ×4 at 0.6243 0.6097 0.2898; neighbours 1 C at 1.09 Å
H ×4 at 0.6471 0.8721 0.3610; neighbours 1 C at 1.09 Å
H ×4 at 0.6263 0.9666 0.4408; neighbours 1 C at 1.09 Å
H ×4 at 0.0407 0.2439 0.6968; neighbours 1 C at 1.09 Å
H ×4 at 0.1743 0.2368 0.9247; neighbours 1 C at 1.09 Å
C ×4 at 0.7871 0.5871 0.3243; neighbours 3 H at 1.09 Å, 1 P at 1.79 Å
C ×4 at 0.3780 0.4020 0.0446; neighbours 3 H at 1.09 Å, 1 P at 1.79 Å
C ×4 at 0.1774 0.2662 0.8198; neighbours 3 H at 1.09 Å, 1 P at 1.79 Å
Br ×4 at 0.7304 0.2187 0.3300; neighbours 1 P at 2.43 Å
Br ×4 at 0.3476 0.9050 0.9996; neighbours 1 P at 2.25 Å
Br ×4 at 0.0080 0.0604 0.6984; neighbours 1 P at 2.66 Å
Volume 229.6 Å³ per formula unit, formation energy -111 kcal/mol